Crystal structures (computed, ±0.7 kcal/mol per atom)

Ga2WO6
Space group P2/c (No. 13), 36 atoms in the conventional cell
Cell: a = 7.084 Å, b = 4.711 Å, c = 11.369 Å, β = 93.22 °
Ga ×2 at 0.0000 0.7922 0.7500
Ga ×4 at 0.2439 0.2460 0.6218
Ga ×2 at 0.5000 0.7137 0.7500
W ×4 at 0.2553 0.2655 0.8969
O ×4 at 0.0112 0.0710 0.8711
O ×4 at 0.1678 0.5574 0.9756
O ×4 at 0.1863 0.5100 0.7423
O ×4 at 0.3173 0.0067 0.7605
O ×4 at 0.3290 0.9535 0.5160
O ×4 at 0.5020 0.4403 0.8735
Volume 94.7 Å³ per formula unit, formation energy -451 kcal/mol

Y4Ga2O9
Space group P2_1/c (No. 14), 60 atoms in the conventional cell
Cell: a = 7.353 Å, b = 10.547 Å, c = 11.288 Å, β = 108.01 °
Y ×4 at 0.5206 0.8974 0.8009
Y ×4 at 0.6621 0.1189 0.5837
Y ×4 at 0.8420 0.6271 0.9395
Y ×4 at 0.9788 0.3834 0.7198
Ga ×4 at 0.7099 0.6719 0.6243
Ga ×4 at 0.8434 0.1687 0.8921
O ×4 at 0.5693 0.7646 0.9746
O ×4 at 0.5781 0.4917 0.8940
O ×4 at 0.7086 0.2550 0.7512
O ×4 at 0.7332 0.7560 0.7713
O ×4 at 0.8049 0.0048 0.8429
O ×4 at 0.7111 0.5043 0.6526
O ×4 at 0.8677 0.2649 0.5453
O ×4 at 0.9319 0.7438 0.6125
O ×4 at 0.0645 0.5065 0.8914
Volume 208.1 Å³ per formula unit, formation energy -1184 kcal/mol

Y4Ga2O9
Space group P2_1/c (No. 14), 60 atoms in the conventional cell
Cell: a = 7.337 Å, b = 10.497 Å, c = 11.269 Å, β = 107.89 °
Y ×4 at 0.5915 0.6312 0.9420
Y ×4 at 0.7260 0.3992 0.7007
Y ×4 at 0.7642 0.8811 0.7799
Y ×4 at 0.9157 0.1149 0.5901
Ga ×4 at 0.5530 0.1672 0.8794
Ga ×4 at 0.9142 0.6726 0.6088
O ×4 at 0.5664 0.9974 0.8597
O ×4 at 0.5216 0.2530 0.7315
O ×4 at 0.6660 0.0008 0.6086
O ×4 at 0.6787 0.7315 0.6131
O ×4 at 0.8118 0.4941 0.8948
O ×4 at 0.8820 0.7605 0.9546
O ×4 at 0.6857 0.2643 0.5284
O ×4 at 0.9654 0.2650 0.7518
O ×4 at 0.0256 0.0141 0.8272
Volume 206.5 Å³ per formula unit, formation energy -1184 kcal/mol

YGaO3
Space group P6_3cm (No. 185), 30 atoms in the conventional cell
Cell: a = 6.027 Å, c = 11.591 Å
Y ×4 at 0.3333 0.6667 0.7307
Y ×2 at 0.0000 0.0000 0.2707
Ga ×6 at 0.0000 0.3342 0.9969
O ×4 at 0.3333 0.6667 0.5145
O ×2 at 0.0000 0.0000 0.4754
O ×6 at 0.0000 0.6410 0.3357
O ×6 at 0.0000 0.6928 0.6590
Volume 60.8 Å³ per formula unit, formation energy -363 kcal/mol
Same arrangement of atoms: DyInO3, ScGaO3, LuFeO3, DyHoO3